Relaxed crystal structure (computed, machine-learned potential, ±0.05 eV per atom)

LiH3C2O5
Space group P1 (No. 1), 11 atoms in the conventional cell
Cell: a = 3.347 Å, b = 4.994 Å, c = 6.095 Å, α = 78.43 °, β = 84.75 °, γ = 83.00 °
Li ×1 at 0.9124 0.1268 0.3035
H ×1 at 0.6459 0.3400 0.7273
H ×1 at 0.3171 0.5032 0.3460
H ×1 at 0.3765 0.4617 0.1009
C ×1 at 0.9882 0.9924 0.8064
C ×1 at 0.2077 0.7608 0.6924
O ×1 at 0.0031 0.9948 0.0035
O ×1 at 0.7922 0.1796 0.6601
O ×1 at 0.1647 0.7793 0.4895
O ×1 at 0.4166 0.5754 0.8168
O ×1 at 0.3747 0.3599 0.2558
Volume 98.8 Å³ per formula unit, formation energy -15.21 eV per formula unit


Relaxed crystal structures (±3 kJ/mol per atom)

Cu2Cr3NbS8
Space group P2_1/m (No. 11), 28 atoms in the conventional cell
Cell: a = 5.735 Å, b = 6.985 Å, c = 11.892 Å, β = 90.94 °
Nb ×2 at 0.5276 0.7500 0.7469; neighbours 6 S at 2.38–2.56 Å
Cr ×2 at 0.5000 0.0000 0.0000; neighbours 6 S at 2.35–2.45 Å
Cr ×2 at 0.0000 0.0000 0.5000; neighbours 6 S at 2.35–2.44 Å
Cr ×2 at 0.0191 0.2500 0.7566; neighbours 6 S at 2.36–2.47 Å
Cu ×2 at 0.8995 0.7500 0.9008; neighbours 4 S at 2.21–2.32 Å
Cu ×2 at 0.4144 0.2500 0.5942; neighbours 4 S at 2.20–2.32 Å
S ×4 at 0.7382 0.0157 0.8313; neighbours 1 Cu at 2.23 Å, 1 Nb at 2.42 Å, 2 Cr at 2.45–2.47 Å
S ×4 at 0.2328 0.9937 0.6694; neighbours 1 Cu at 2.26 Å, 2 Cr at 2.40 Å, 1 Nb at 2.56 Å
S ×2 at 0.2588 0.2500 0.9213; neighbours 1 Cu at 2.32 Å, 3 Cr at 2.37–2.41 Å
S ×2 at 0.7614 0.7500 0.5830; neighbours 1 Cu at 2.32 Å, 1 Nb at 2.38 Å, 2 Cr at 2.44 Å
S ×2 at 0.2845 0.7500 0.9157; neighbours 1 Cu at 2.21 Å, 2 Cr at 2.35 Å, 1 Nb at 2.46 Å
S ×2 at 0.7979 0.2500 0.5871; neighbours 1 Cu at 2.20 Å, 3 Cr at 2.35–2.36 Å
Volume 238.1 Å³ per formula unit, formation energy -1080 kJ/mol

KSmEuSbO6
Space group F-43m (No. 216), 40 atoms in the conventional cell
Cell: a = 8.312 Å
K ×4 at 0.2500 0.2500 0.2500; neighbours 12 O at 2.94 Å
Sm ×4 at 0.5000 0.0000 0.0000; neighbours 6 O at 2.20 Å
Eu ×4 at 0.2500 0.2500 0.7500; neighbours 12 O at 2.94 Å
Sb ×4 at 0.0000 0.5000 0.5000; neighbours 6 O at 1.95 Å
O ×24 at 0.2652 0.5000 0.0000; neighbours 1 Sb at 1.95 Å, 1 Sm at 2.20 Å, 2 Eu at 2.94 Å, 2 K at 2.94 Å
Volume 143.5 Å³ per formula unit, formation energy -2436 kJ/mol
Same arrangement of atoms: BaTbEuSnO6, CaEuTiSnO6, KSrCeMnO6, SrLaFeTiO6

Na3Mn2C2P2O14
Space group P-1 (No. 2), 46 atoms in the conventional cell
Cell: a = 6.245 Å, b = 10.226 Å, c = 10.412 Å, α = 60.94 °, β = 88.57 °, γ = 90.00 °
Na ×2 at 0.9969 0.9945 0.7743; neighbours 7 O at 2.17–2.82 Å
Na ×2 at 0.5107 0.9715 0.7782; neighbours 6 O at 2.18–2.78 Å
Na ×2 at 0.9350 0.4672 0.7639; neighbours 6 O at 2.26–2.65 Å
Mn ×2 at 0.2439 0.8164 0.6477; neighbours 6 O at 1.87–1.95 Å, 1 C at 2.36 Å
Mn ×2 at 0.2527 0.3171 0.6460; neighbours 6 O at 1.90–2.26 Å
P ×2 at 0.7457 0.8250 0.5660; neighbours 4 O at 1.52–1.54 Å
P ×2 at 0.7625 0.3138 0.5694; neighbours 4 O at 1.50–1.58 Å
C ×2 at 0.2281 0.6406 0.9010; neighbours 3 O at 1.20–1.33 Å, 1 Mn at 2.36 Å
C ×2 at 0.2542 0.1573 0.9172; neighbours 3 O at 1.24–1.32 Å
O ×2 at 0.7804 0.4505 0.9703; neighbours 1 C at 1.20 Å, 1 Na at 2.26 Å
O ×2 at 0.7497 0.9016 0.9468; neighbours 1 C at 1.24 Å, 2 Na at 2.17 Å
O ×2 at 0.2359 0.7883 0.8439; neighbours 1 C at 1.33 Å, 1 Mn at 1.92 Å, 2 Na at 2.37–2.40 Å
O ×2 at 0.2404 0.3034 0.8345; neighbours 1 C at 1.32 Å, 1 Mn at 1.90 Å, 1 Na at 2.42 Å
O ×2 at 0.2303 0.6119 0.7895; neighbours 1 C at 1.33 Å, 1 Mn at 1.89 Å, 1 Na at 2.46 Å
O ×2 at 0.2696 0.0870 0.8435; neighbours 1 C at 1.28 Å, 2 Na at 2.20–2.24 Å, 1 Mn at 2.26 Å
O ×2 at 0.9379 0.8247 0.6562; neighbours 1 P at 1.54 Å, 1 Mn at 1.91 Å, 1 Na at 2.60 Å
O ×2 at 0.5484 0.8208 0.6595; neighbours 1 P at 1.54 Å, 1 Mn at 1.91 Å, 1 Na at 2.41 Å
O ×2 at 0.9442 0.2696 0.6791; neighbours 1 P at 1.54 Å, 1 Mn at 1.97 Å, 2 Na at 2.51–2.57 Å
O ×2 at 0.5591 0.3152 0.6511; neighbours 1 P at 1.52 Å, 1 Mn at 1.92 Å
O ×2 at 0.7439 0.1806 0.5335; neighbours 1 P at 1.58 Å, 1 Mn at 1.87 Å, 2 Na at 2.78–2.82 Å
O ×2 at 0.2514 0.0305 0.5837; neighbours 1 P at 1.54 Å, 1 Mn at 1.95 Å, 2 Na at 2.39–2.46 Å
O ×2 at 0.7505 0.6917 0.5383; neighbours 1 P at 1.52 Å, 1 Mn at 1.96 Å, 1 Na at 2.65 Å
O ×2 at 0.1903 0.5407 0.5680; neighbours 1 P at 1.50 Å, 1 Mn at 2.06 Å, 1 Na at 2.37 Å
Volume 290.5 Å³ per formula unit, formation energy -4656 kJ/mol

GeO2
Space group P4_12_12 (No. 92), 12 atoms in the conventional cell
Cell: a = 4.954 Å, c = 7.043 Å
Ge ×4 at 0.1727 0.1727 0.5000; neighbours 4 O at 1.74 Å
O ×8 at 0.3316 0.2743 0.2923; neighbours 2 Ge at 1.74 Å
Volume 43.2 Å³ per formula unit, formation energy -557 kJ/mol